## Crystal structures (calculated, machine-learned potential, ±3 kJ/mol per atom)

NaBa4Al2B8Cl3O18
Space group P4_2nm (No. 102), 72 atoms in the conventional cell
Cell: a = 12.035 Å, c = 6.802 Å
Ba ×8 at 0.2790 0.9806 0.7202; neighbours 7 O at 2.74–3.24 Å, 3 Cl at 3.10–3.39 Å
Na ×2 at 0.0000 0.0000 0.3956; neighbours 4 O at 2.51 Å, 1 Cl at 2.64 Å
Al ×4 at 0.2949 0.2949 0.7135; neighbours 4 O at 1.74 Å
B ×4 at 0.2309 0.2309 0.0869; neighbours 4 O at 1.43–1.48 Å
B ×4 at 0.1811 0.1811 0.4192; neighbours 4 O at 1.43–1.52 Å
B ×8 at 0.2673 0.5316 0.6813; neighbours 3 O at 1.35–1.38 Å
Cl ×2 at 0.0000 0.0000 0.7842; neighbours 1 Na at 2.64 Å, 4 Ba at 3.39 Å
Cl ×4 at 0.5000 0.0000 0.9524; neighbours 4 Ba at 3.10–3.23 Å
O ×8 at 0.2553 0.1125 0.0451; neighbours 2 B at 1.37–1.48 Å, 2 Ba at 2.74–3.24 Å
O ×8 at 0.1992 0.0596 0.3689; neighbours 2 B at 1.38–1.52 Å, 1 Na at 2.51 Å, 1 Ba at 2.75 Å
O ×4 at 0.3010 0.3010 0.9710; neighbours 1 B at 1.43 Å, 1 Al at 1.75 Å, 2 Ba at 2.91 Å
O ×4 at 0.1982 0.1982 0.6248; neighbours 1 B at 1.43 Å, 1 Al at 1.75 Å, 2 Ba at 2.87 Å
O ×4 at 0.2510 0.2510 0.2964; neighbours 2 B at 1.45 Å, 2 Ba at 2.83 Å
O ×8 at 0.2587 0.4252 0.6210; neighbours 1 B at 1.35 Å, 1 Al at 1.74 Å, 1 Ba at 2.84 Å
Volume 492.6 Å³ per formula unit, formation energy -10563 kJ/mol

BaAlBO3F2
Space group P-62c (No. 190), 16 atoms in the conventional cell
Cell: a = 4.862 Å, c = 9.283 Å
Ba ×2 at 0.0000 0.0000 0.5000; neighbours 6 F at 2.85 Å, 6 O at 2.90 Å
Al ×2 at 0.6667 0.3333 0.7500; neighbours 3 O at 1.79 Å, 2 F at 1.83 Å
B ×2 at 0.3333 0.6667 0.7500; neighbours 3 O at 1.37 Å
O ×6 at 0.3808 0.0555 0.2500; neighbours 1 B at 1.37 Å, 1 Al at 1.79 Å, 2 Ba at 2.90 Å
F ×4 at 0.6667 0.3333 0.5530; neighbours 1 Al at 1.83 Å, 3 Ba at 2.85 Å
Volume 95.0 Å³ per formula unit, formation energy -2741 kJ/mol

## Crystal structures (±1.2 kcal/mol per atom)

### BaAlBO3F2
Space group P6_3/m (No. 176), 16 atoms in the conventional cell
Cell: a = 4.860 Å, c = 9.300 Å
Ba ×2; neighbours 6 F at 2.85 Å, 6 O at 2.90 Å
Al ×2; neighbours 3 O at 1.79 Å, 2 F at 1.83 Å
B ×2; neighbours 3 O at 1.37 Å
O ×6; neighbours 1 B at 1.37 Å, 1 Al at 1.79 Å, 2 Ba at 2.90 Å
F ×4; neighbours 1 Al at 1.83 Å, 3 Ba at 2.85 Å
Volume 95.1 Å³ per formula unit, formation energy -655 kcal/mol
Same arrangement of atoms: BaGaBO3F2

### BaAlH3B4O10
Space group C2/c (No. 15), 152 atoms in the conventional cell
Cell: a = 12.356 Å, b = 7.080 Å, c = 19.079 Å, β = 107.48 °
Ba ×8; neighbours 11 O at 2.64–3.45 Å
Al ×8; neighbours 5 O at 1.79–1.95 Å
B ×8; neighbours 4 O at 1.46 Å
B ×8; neighbours 3 O at 1.35–1.40 Å
B ×8; neighbours 3 O at 1.34–1.40 Å
B ×8; neighbours 3 O at 1.35–1.38 Å
H ×8; neighbours 1 O at 0.98 Å
H ×8; neighbours 1 O at 0.97 Å
H ×8; neighbours 1 O at 0.98 Å
O ×8; neighbours 2 B at 1.36–1.46 Å, 1 Ba at 2.80 Å
O ×8; neighbours 1 B at 1.34 Å, 1 Al at 1.79 Å, 1 Ba at 2.78 Å
O ×8; neighbours 2 B at 1.40 Å, 2 Ba at 2.94–3.45 Å
O ×8; neighbours 1 B at 1.35 Å, 1 Al at 1.80 Å, 2 Ba at 2.85–2.98 Å
O ×8; neighbours 2 B at 1.35–1.47 Å, 1 Ba at 2.79 Å
O ×8; neighbours 2 B at 1.37–1.47 Å, 1 Ba at 3.05 Å
O ×8; neighbours 1 B at 1.46 Å, 2 Al at 1.82–1.95 Å, 1 Ba at 2.98 Å
O ×8; neighbours 1 B at 1.35 Å, 1 Al at 1.88 Å
O ×8; neighbours 1 H at 0.98 Å, 1 B at 1.38 Å, 1 Ba at 2.76 Å
O ×8; neighbours 2 H at 0.97 Å, 1 Ba at 2.64 Å
Volume 199.0 Å³ per formula unit, formation energy -1135 kcal/mol

### Ba3Al2H4B10O23
Space group Fdd2 (No. 43), 336 atoms in the conventional cell
Cell: a = 7.145 Å, b = 45.452 Å, c = 12.194 Å
Ba ×16; neighbours 10 O at 2.78–2.95 Å
Ba ×8; neighbours 9 O at 2.51–3.43 Å
Al ×16; neighbours 4 O at 1.74–1.77 Å
B ×16; neighbours 3 O at 1.35–1.41 Å
B ×16; neighbours 4 O at 1.44–1.50 Å
B ×16; neighbours 3 O at 1.35–1.38 Å
B ×16; neighbours 4 O at 1.43–1.50 Å
B ×16; neighbours 3 O at 1.35–1.39 Å
H ×16; neighbours 1 O at 0.97 Å
H ×16; neighbours 1 O at 0.96 Å
O ×16; neighbours 1 H at 0.97 Å, 1 B at 1.46 Å, 1 Ba at 2.76 Å
O ×8; neighbours 2 B at 1.43 Å, 1 Ba at 2.51 Å
O ×16; neighbours 1 B at 1.35 Å, 1 Al at 1.76 Å, 1 Ba at 2.94 Å
O ×16; neighbours 2 B at 1.37–1.50 Å, 1 Ba at 2.89 Å
O ×16; neighbours 2 B at 1.38–1.47 Å, 1 Ba at 2.70 Å
O ×16; neighbours 1 B at 1.35 Å, 1 Al at 1.74 Å, 1 Ba at 2.71 Å
O ×16; neighbours 2 B at 1.36–1.49 Å, 1 Ba at 2.80 Å
O ×16; neighbours 1 H at 0.96 Å, 1 B at 1.46 Å, 2 Ba at 2.78–3.43 Å
O ×16; neighbours 2 B at 1.39–1.41 Å, 1 Ba at 2.82 Å
O ×16; neighbours 2 B at 1.37–1.50 Å, 2 Ba at 2.83–2.91 Å
O ×16; neighbours 1 B at 1.44 Å, 1 Al at 1.74 Å, 2 Ba at 2.80–2.95 Å
O ×16; neighbours 1 B at 1.35 Å, 1 Al at 1.77 Å, 1 Ba at 2.90 Å
Volume 495.0 Å³ per formula unit, formation energy -2687 kcal/mol

### BaAl2B2O7
Space group R32 (No. 155), 36 atoms in the conventional cell
Cell: a = 4.996 Å, c = 24.479 Å
Ba ×3; neighbours 12 O at 2.73–3.27 Å
Al ×6; neighbours 4 O at 1.67–1.76 Å
B ×6; neighbours 3 O at 1.37 Å
O ×18; neighbours 1 B at 1.37 Å, 1 Al at 1.76 Å, 2 Ba at 2.73–3.27 Å
O ×3; neighbours 2 Al at 1.67 Å
Volume 176.4 Å³ per formula unit, formation energy -885 kcal/mol
Same arrangement of atoms: SrAl2B2O7